# Mixtures of solids and their lowest-energy products at 0 K (computed)

EuCl2 + PmCl3: no products of lower energy found

Gd2Te3 + Tl: no products of lower energy found

2 TlCl + Sr -> 2 Tl + SrCl2
Formation energies (kcal/mol): TlCl -48.4; Sr 0.0; Tl 0.0; SrCl2 -200.2.
ΔE = 2×(0.0) + 1×(-200.2) − 2×(-48.4) − 1×(0.0) ≈ -103 ± 2 kcal/mol

Rb2Se + Mo: no products of lower energy found

EuCl2 + Sr -> Eu + SrCl2   -3 ± 1.8 kcal/mol
Ge3N4 + NH3: no products of lower energy found
BeI2 + ZrI4: no products of lower energy found
PdF4 + Hf -> Pd + HfF4   -333 ± 3 kcal/mol
PF5 + 5 Cs -> P + 5 CsF   -276 ± 5 kcal/mol
Dy2O3 + Nd: no products of lower energy found

# Crystal structures of Co2Eu2O5 (±6 kJ/mol)

1) Ima2, 113.6 Å³ per formula unit, relative energy 0.0 kJ/mol; a = 15.011 Å, b = 5.645 Å, c = 5.361 Å
   Eu (0.890, 0.522, 0.511): 8 O at 2.24–3.15 Å
   Co (0.000, 0.500, 0.993): 6 O at 1.97–2.21 Å
   Co (0.750, 0.443, 0.038): 4 O at 1.92–2.02 Å
   O (0.523, 0.258, 0.250): 2 Co at 1.97 Å, 4 Eu at 2.42–2.74 Å
   O (0.859, 0.596, 0.936): 2 Co at 1.92–2.21 Å, 3 Eu at 2.24–3.15 Å
   O (0.750, 0.391, 0.412): 2 Co at 2.01–2.02 Å, 2 Eu at 2.29 Å

2) P4/mmm, 109.4 Å³ per formula unit, relative energy 104.0 kJ/mol; a = 3.851 Å, c = 7.375 Å
   Eu (0.000, 0.000, 0.000): 8 O at 2.41 Å
   Eu (0.000, 0.000, 0.500): 12 O at 2.72–2.95 Å
   Co (0.500, 0.500, 0.240): 5 O at 1.92–1.95 Å
   O (0.500, 0.000, 0.197): 2 Co at 1.95 Å, 4 Eu at 2.41–2.95 Å
   O (0.500, 0.500, 0.500): 2 Co at 1.92 Å, 4 Eu at 2.72 Å

# Crystal structures of LiCoEu2O4 (±7 meV/atom)

1) Imm2, 102.2 Å³ per formula unit, energy above the lowest 37 meV/atom; a = 3.372 Å, b = 3.439 Å, c = 17.634 Å
   Li (0.000, 0.500, 0.501): 4 O at 1.95–1.98 Å
   Eu (0.500, 0.000, 0.170): 7 O at 2.47–2.69 Å
   Eu (0.000, 0.500, 0.329): 7 O at 2.24–2.61 Å
   Co (0.500, 0.000, 0.496): 4 O at 1.96 Å
   O (0.500, 0.000, 0.310): 5 Eu at 2.43–2.47 Å
   O (0.500, 0.500, 0.442): 2 Co at 1.97 Å, 2 Li at 1.98 Å, 2 Eu at 2.61 Å
   O (0.500, 0.500, 0.053): 2 Li at 1.95 Å, 2 Co at 1.96 Å, 2 Eu at 2.69 Å
   O (0.000, 0.500, 0.202): 5 Eu at 2.24–2.47 Å

2) Pmm2, 98.3 Å³ per formula unit, energy above the lowest 0 meV/atom; a = 3.234 Å, b = 3.598 Å, c = 8.446 Å
   Li (0.000, 0.500, 0.936): 4 O at 1.89–2.11 Å
   Eu (0.500, 0.000, 0.644): 7 O at 2.34–2.48 Å
   Eu (0.000, 0.500, 0.314): 7 O at 2.35–2.46 Å
   Co (0.500, 0.000, 0.014): 4 O at 1.93–2.04 Å
   O (0.500, 0.000, 0.367): 5 Eu at 2.34–2.46 Å
   O (0.500, 0.500, 0.096): 2 Co at 1.93 Å, 2 Li at 2.11 Å, 2 Eu at 2.45 Å
   O (0.000, 0.000, 0.867): 2 Li at 1.89 Å, 2 Co at 2.04 Å, 2 Eu at 2.48 Å
   O (0.000, 0.500, 0.592): 5 Eu at 2.35–2.46 Å

3) Pm, 101.4 Å³ per formula unit, energy above the lowest 62 meV/atom; a = 3.378 Å, b = 4.444 Å, c = 6.755 Å, β = 90.5 °
   Li (0.931, 0.500, 0.486): 4 O at 1.99–2.24 Å
   Eu (0.412, 0.000, 0.192): 6 O at 2.27–2.41 Å
   Eu (0.410, 0.000, 0.695): 6 O at 2.24–2.44 Å
   Co (0.866, 0.500, 0.939): 5 O at 2.11–2.29 Å
   O (0.463, 0.500, 0.664): 2 Li at 1.99–2.15 Å, 2 Eu at 2.24 Å, 1 Co at 2.29 Å
   O (0.908, 0.000, 0.937): 2 Co at 2.23 Å, 4 Eu at 2.34–2.41 Å
   O (0.361, 0.500, 0.131): 2 Co at 2.11–2.15 Å, 2 Eu at 2.27 Å
   O (0.918, 0.000, 0.440): 2 Li at 2.24 Å, 4 Eu at 2.38–2.44 Å